Crystal structures (calculated, ±0.05 eV/atom)

YCuAl
Space group Cm (No. 8), 18 atoms in the conventional cell
Cell: a = 10.313 Å, b = 4.392 Å, c = 8.430 Å, β = 112.18 °
Y ×2 at 0.1054 0.5000 0.6593; neighbours 7 Cu at 3.02–3.39 Å, 5 Al at 3.06–3.19 Å, 8 Y at 3.47–4.39 Å
Y ×2 at 0.7683 0.5000 0.3506; neighbours 6 Cu at 2.97–3.07 Å, 6 Al at 3.04–3.18 Å, 6 Y at 3.47–4.39 Å
Y ×2 at 0.4596 0.5000 0.9831; neighbours 7 Al at 2.97–3.13 Å, 5 Cu at 2.98–3.18 Å, 6 Y at 3.50–4.39 Å
Al ×2 at 0.0281 0.5000 0.2560; neighbours 3 Cu at 2.52–2.87 Å, 1 Al at 2.71 Å, 6 Y at 3.06–3.19 Å
Al ×2 at 0.3372 0.0000 0.7344; neighbours 3 Cu at 2.51–2.56 Å, 6 Y at 2.97–3.13 Å
Al ×2 at 0.6862 0.0000 0.0620; neighbours 3 Cu at 2.49–3.14 Å, 1 Al at 2.71 Å, 6 Y at 3.09–3.17 Å
Cu ×2 at 0.9784 0.0000 0.3689; neighbours 3 Al at 2.52–3.14 Å, 1 Cu at 2.56 Å, 6 Y at 3.05–3.18 Å
Cu ×2 at 0.8782 0.0000 0.6041; neighbours 1 Cu at 2.56 Å, 2 Al at 2.56 Å, 6 Y at 2.97–3.12 Å
Cu ×2 at 0.2586 0.0000 0.9816; neighbours 4 Al at 2.49–2.87 Å, 6 Y at 3.02–3.39 Å
Volume 58.9 Å³ per formula unit, formation energy -0.401 eV/atom

---

YCu4Al8
Space group I4/mmm (No. 139), 26 atoms in the conventional cell
Cell: a = 8.753 Å, c = 5.129 Å
Y ×2 at 0.0000 0.0000 0.0000; neighbours 12 Al at 3.04–3.20 Å, 8 Cu at 3.35 Å
Al ×8 at 0.3476 0.0000 0.0000; neighbours 5 Al at 2.67–2.80 Å, 4 Cu at 2.68 Å, 1 Y at 3.04 Å
Al ×8 at 0.7812 0.0000 0.5000; neighbours 4 Cu at 2.55 Å, 6 Al at 2.71–2.80 Å, 2 Y at 3.20 Å
Cu ×8 at 0.2500 0.2500 0.2500; neighbours 8 Al at 2.55–2.68 Å, 2 Cu at 2.56 Å, 2 Y at 3.35 Å
Volume 196.5 Å³ per formula unit, formation energy -0.315 eV/atom
Same arrangement of atoms: NdFe4Al8, GdFe4Al8, YbCu4Al8, SmCu4Al8

---

YCu5Al7
Space group Imm2 (No. 44), 26 atoms in the conventional cell
Cell: a = 5.097 Å, b = 8.711 Å, c = 8.630 Å
Y ×2 at 0.0000 0.5000 0.9993; neighbours 10 Al at 2.98–3.21 Å, 10 Cu at 3.22–3.34 Å
Al ×2 at 0.0000 0.5000 0.6499; neighbours 5 Al at 2.63–2.82 Å, 4 Cu at 2.66 Å, 1 Y at 3.02 Å
Al ×2 at 0.0000 0.5000 0.3446; neighbours 3 Al at 2.63–2.90 Å, 6 Cu at 2.66–2.75 Å, 1 Y at 2.98 Å
Al ×4 at 0.5000 0.3475 0.4919; neighbours 5 Cu at 2.59–2.71 Å, 4 Al at 2.66–2.82 Å, 1 Y at 3.03 Å
Al ×2 at 0.5000 0.5000 0.7735; neighbours 4 Cu at 2.51 Å, 6 Al at 2.72–2.77 Å, 2 Y at 3.21 Å
Al ×4 at 0.0000 0.7915 0.5074; neighbours 5 Cu at 2.50–2.62 Å, 5 Al at 2.72–2.90 Å, 2 Y at 3.13 Å
Cu ×8 at 0.2519 0.2525 0.7519; neighbours 7 Al at 2.50–2.71 Å, 3 Cu at 2.53–2.57 Å, 2 Y at 3.30–3.34 Å
Cu ×2 at 0.5000 0.5000 0.2264; neighbours 4 Cu at 2.56 Å, 6 Al at 2.62–2.75 Å, 2 Y at 3.22 Å
Volume 191.6 Å³ per formula unit, formation energy -0.357 eV/atom

---

Y2CuAl
Space group P4/mmm (No. 123), 4 atoms in the conventional cell
Cell: a = 5.040 Å, c = 3.520 Å
Y ×2 at 0.5000 0.0000 0.0000; neighbours 4 Al at 3.07 Å, 4 Cu at 3.07 Å, 6 Y at 3.52–3.56 Å
Al ×1 at 0.5000 0.5000 0.5000; neighbours 8 Y at 3.07 Å
Cu ×1 at 0.0000 0.0000 0.5000; neighbours 8 Y at 3.07 Å
Volume 89.4 Å³ per formula unit, formation energy -0.319 eV/atom
Same arrangement of atoms: Ba2PdPt, Ba2AuHg, Ca2HgGe, Y2NiCu

---

Yb2CuAl3
Space group R-3m (No. 166), 18 atoms in the conventional cell
Cell: a = 5.518 Å, c = 13.152 Å
Yb ×6 at 0.6667 0.3333 0.9572; neighbours 9 Al at 3.18–3.20 Å, 3 Cu at 3.23 Å, 4 Yb at 3.26–3.38 Å
Al ×9 at 0.5000 0.5000 0.5000; neighbours 2 Cu at 2.71 Å, 4 Al at 2.76 Å, 6 Yb at 3.18–3.20 Å
Cu ×3 at 0.0000 0.0000 0.0000; neighbours 6 Al at 2.71 Å, 6 Yb at 3.23 Å
Volume 115.6 Å³ per formula unit, formation energy -0.357 eV/atom
Same arrangement of atoms: Y2Mn3Co, Zr2CrAl3, Dy2FeAl3, MgLa2Al3

---

YbCu3Al2
Space group P6/mmm (No. 191), 6 atoms in the conventional cell
Cell: a = 5.261 Å, c = 4.003 Å
Yb ×1 at 0.0000 0.0000 0.0000; neighbours 6 Al at 3.04 Å, 12 Cu at 3.31 Å, 2 Yb at 4.00 Å
Al ×2 at 0.6667 0.3333 0.0000; neighbours 6 Cu at 2.51 Å, 3 Yb at 3.04 Å
Cu ×3 at 0.0000 0.5000 0.5000; neighbours 4 Al at 2.51 Å, 4 Cu at 2.63 Å, 4 Yb at 3.31 Å
Volume 95.9 Å³ per formula unit, formation energy -0.272 eV/atom
Same arrangement of atoms: CeCu3Al2, PrNi3Al2

---

YbCu5Al
Space group I-4m2 (No. 119), 14 atoms in the conventional cell
Cell: a = 6.388 Å, c = 4.903 Å
Yb ×2 at 0.5000 0.5000 0.5000; neighbours 16 Cu at 2.78–3.42 Å, 4 Al at 3.42 Å
Al ×2 at 0.5000 0.0000 0.7500; neighbours 10 Cu at 2.45–2.62 Å, 4 Yb at 3.42 Å
Cu ×8 at 0.6917 0.6917 0.0000; neighbours 6 Cu at 2.45–2.67 Å, 2 Al at 2.62 Å, 3 Yb at 2.78–3.00 Å
Cu ×2 at 0.5000 0.0000 0.2500; neighbours 2 Al at 2.45 Å, 8 Cu at 2.62 Å, 4 Yb at 3.42 Å
Volume 100.0 Å³ per formula unit, formation energy -0.198 eV/atom

---

YbCuAl
Space group Imma (No. 74), 12 atoms in the conventional cell
Cell: a = 5.440 Å, b = 5.466 Å, c = 7.447 Å
Yb ×4 at 0.0000 0.7500 0.1275; neighbours 6 Cu at 3.09–3.19 Å, 6 Al at 3.12–3.19 Å, 4 Yb at 3.28–3.33 Å
Al ×4 at 0.2500 0.2500 0.2500; neighbours 4 Cu at 2.68 Å, 2 Al at 2.72 Å, 6 Yb at 3.12–3.19 Å
Cu ×4 at 0.5000 0.0000 0.0000; neighbours 4 Al at 2.68 Å, 2 Cu at 2.73 Å, 6 Yb at 3.09–3.19 Å
Volume 55.4 Å³ per formula unit, formation energy -0.286 eV/atom